Relaxed crystal structure (computed, ±0.03 eV per atom)

Li2Mg3Ti6O16
Space group P2_1 (No. 4), 54 atoms in the conventional cell
Cell: a = 8.360 Å, b = 8.357 Å, c = 8.363 Å, β = 90.27 °
Li ×2 at 0.1267 0.3758 0.6255; neighbours 6 O at 2.10–2.15 Å
Li ×2 at 0.7483 0.4975 0.4940; neighbours 4 O at 1.96–1.99 Å
Mg ×2 at 0.2445 0.5048 0.0015; neighbours 4 O at 1.95 Å
Mg ×2 at 0.0058 0.7526 0.7500; neighbours 4 O at 1.96 Å
Mg ×2 at 0.5018 0.2449 0.7422; neighbours 4 O at 1.95 Å
Ti ×2 at 0.1342 0.1316 0.8761; neighbours 6 O at 1.85–2.06 Å
Ti ×2 at 0.1315 0.8848 0.1374; neighbours 6 O at 1.84–2.08 Å
Ti ×2 at 0.1147 0.6257 0.3825; neighbours 6 O at 1.84–2.05 Å
Ti ×2 at 0.6304 0.8631 0.6262; neighbours 6 O at 1.83–2.08 Å
Ti ×2 at 0.6177 0.1207 0.3689; neighbours 6 O at 1.87–2.04 Å
Ti ×2 at 0.6157 0.3746 0.1187; neighbours 6 O at 1.86–2.07 Å
O ×2 at 0.1429 0.3895 0.3694; neighbours 2 Ti at 1.91–1.99 Å, 1 Mg at 1.96 Å, 1 Li at 2.15 Å
O ×2 at 0.1390 0.6270 0.6050; neighbours 2 Ti at 1.87–2.04 Å, 1 Mg at 1.96 Å, 1 Li at 2.11 Å
O ×2 at 0.1380 0.8900 0.8888; neighbours 1 Mg at 1.97 Å, 3 Ti at 2.02–2.08 Å
O ×2 at 0.1281 0.8600 0.3557; neighbours 2 Ti at 1.84–1.97 Å, 2 Li at 1.99–2.14 Å
O ×2 at 0.1083 0.1046 0.1087; neighbours 2 Ti at 1.86–1.97 Å, 1 Mg at 1.96 Å
O ×2 at 0.1121 0.6386 0.1394; neighbours 1 Mg at 1.95 Å, 3 Ti at 2.04–2.06 Å
O ×2 at 0.1102 0.3553 0.8795; neighbours 2 Ti at 1.88–2.04 Å, 1 Mg at 1.96 Å, 1 Li at 2.14 Å
O ×2 at 0.1042 0.1230 0.6418; neighbours 2 Ti at 1.84–1.98 Å, 2 Li at 1.98–2.13 Å
O ×2 at 0.6466 0.6084 0.1388; neighbours 2 Ti at 1.85–1.98 Å, 1 Mg at 1.96 Å
O ×2 at 0.6404 0.3576 0.8956; neighbours 2 Ti at 1.88–1.94 Å, 1 Mg at 1.96 Å
O ×2 at 0.6402 0.1118 0.6099; neighbours 1 Mg at 1.95 Å, 3 Ti at 2.03–2.08 Å
O ×2 at 0.6419 0.1422 0.1482; neighbours 2 Ti at 1.87–1.97 Å, 1 Mg at 1.95 Å
O ×2 at 0.6228 0.8940 0.3896; neighbours 2 Ti at 1.90–2.00 Å, 1 Mg at 1.96 Å, 1 Li at 2.10 Å
O ×2 at 0.6085 0.3595 0.3607; neighbours 1 Li at 1.98 Å, 3 Ti at 2.00–2.03 Å
O ×2 at 0.6087 0.6459 0.6106; neighbours 2 Ti at 1.83–1.91 Å, 1 Li at 1.96 Å
O ×2 at 0.6049 0.8917 0.8594; neighbours 2 Ti at 1.86–1.98 Å, 1 Mg at 1.95 Å
Volume 292.1 Å³ per formula unit, formation energy -85.54 eV per formula unit